## Mixtures of solids and their lowest-energy products at 0 K (computed, from a machine-learned potential)

2 Np2O5 + As2O3 -> As2O5 + 4 NpO2   -37 ± 7 kcal/mol
RhI3 + 3 Rb -> Rh + 3 RbI   -208 ± 3 kcal/mol
YbF3 + Rb -> RbYbF3   -20 ± 2 kcal/mol

---

PbSe + As2Se3: no products of lower energy found
TcF4 + CuF2: no products of lower energy found
CF4 + SbF5: no products of lower energy found

---

LaF3 + WF6: no products of lower energy found
AsF5 + DyF3: no products of lower energy found
TiSe2 + 4 Pt -> PtSe2 + TiPt3   -21 ± 6 kcal/mol
AcI3 + Nb: no products of lower energy found
ThSe2 + 4 Na -> Th + 2 Na2Se   -36 ± 6 kcal/mol
TiSe2 + In2Se3: no products of lower energy found
SmF3 + Re: no products of lower energy found
AgBr + GeBr4: no products of lower energy found